SnO2 with oxides of the alkaline earth metals (computed, machine-learned potential, ±19 kJ/mol)

| element | reaction | reaction energy per formula unit formed (kJ/mol) |
| --- | --- | --- |
| Ca | 3 CaO + 2 SnO2 ⟶ Ca3Sn2O7 | -83 |
| Sr | 3 SrO + 2 SnO2 ⟶ Sr3Sn2O7 | -184 |
| Ba | 3 BaO + 2 SnO2 ⟶ Ba3Sn2O7 | -288 |